## Lowest-energy products of mixtures of solids, 0 K (computed)

2 AuCl3 + 3 Eu ⟶ 2 Au + 3 EuCl2
Formation energies (kcal/mol): AuCl3 -28.9; Eu 0.0; Au 0.0; EuCl2 -197.3.
ΔE = 2×(0.0) + 3×(-197.3) − 2×(-28.9) − 3×(0.0) ≈ -534 ± 5 kcal/mol

Pr2S3 + Gd ⟶ GdS + 2 PrS
Formation energies (kcal/mol): Pr2S3 -280; Gd 0; GdS -106; PrS -109.
ΔE = 1×(-106) + 2×(-109) − 1×(-280) − 1×(0) = -44 ± 5 kcal/mol

2 CrF3 + 3 Mg ⟶ 2 Cr + 3 MgF2
Formation energies (kcal/mol): CrF3 -274.40; Mg 0.00; Cr 0.00; MgF2 -269.44.
ΔE = 2×(0.00) + 3×(-269.44) − 2×(-274.40) − 3×(0.00) ≈ -260 ± 5 kcal/mol

Er2O3 + Eu2O3: no products of lower energy found

ZrF4 + UF6: no products of lower energy found

IrF3 + TcF4: no products of lower energy found


## Crystal structures (±5 kJ/mol per atom)

### AuClO2
Space group P-1 (No. 2), 8 atoms in the conventional cell
Cell: a = 4.220 Å, b = 4.237 Å, c = 9.781 Å, α = 89.83 °, β = 81.36 °, γ = 89.30 °
Au ×1; neighbours 2 Cl at 2.32 Å
Au ×1; neighbours 2 Cl at 2.32 Å
Cl ×2; neighbours 2 Au at 2.32 Å
O ×2; neighbours 1 O at 1.21 Å
O ×2; neighbours 1 O at 1.21 Å
Volume 86.4 Å³ per formula unit, formation energy -36 kJ/mol

### Ag14MgPb6O18
Space group C2/m (No. 12), 78 atoms in the conventional cell
Cell: a = 13.781 Å, b = 10.154 Å, c = 9.064 Å, β = 114.56 °
Mg ×2; neighbours 6 O at 2.08–2.29 Å
Ag ×4; neighbours 2 O at 2.22 Å
Ag ×8; neighbours 2 O at 2.11–2.13 Å
Ag ×4; neighbours 2 O at 2.15 Å
Ag ×4; neighbours 3 O at 2.27 Å, 1 Ag at 2.68 Å
Ag ×4; neighbours 3 O at 2.27–2.31 Å
Ag ×4; neighbours 3 O at 2.30–2.61 Å, 1 Ag at 2.68 Å
Pb ×8; neighbours 6 O at 2.19–2.30 Å
Pb ×4; neighbours 6 O at 2.21–2.24 Å
O ×8; neighbours 2 Ag at 2.22–2.61 Å, 2 Pb at 2.24–2.30 Å, 1 Mg at 2.29 Å
O ×8; neighbours 2 Ag at 2.13–2.31 Å, 2 Pb at 2.19–2.21 Å
O ×8; neighbours 2 Ag at 2.11–2.27 Å, 2 Pb at 2.23 Å
O ×4; neighbours 2 Ag at 2.15–2.28 Å, 2 Pb at 2.23 Å
O ×4; neighbours 2 Ag at 2.16–2.27 Å, 2 Pb at 2.21 Å
O ×4; neighbours 1 Mg at 2.08 Å, 2 Pb at 2.23 Å, 1 Ag at 2.30 Å
Volume 576.8 Å³ per formula unit, formation energy -2278 kJ/mol

### H4PI2
Space group P1 (No. 1), 28 atoms in the conventional cell
Cell: a = 7.241 Å, b = 9.991 Å, c = 10.271 Å, α = 102.91 °, β = 108.90 °, γ = 98.46 °
P ×1; neighbours 3 H at 1.41 Å
P ×1; neighbours 2 H at 1.41 Å, 1 I at 2.47 Å
P ×1; neighbours 2 H at 1.41 Å, 1 I at 2.46 Å
P ×1; neighbours 2 H at 1.41 Å, 1 I at 2.47 Å
H ×1; neighbours 1 I at 1.62 Å
H ×1; neighbours 1 P at 1.41 Å
H ×1; neighbours 1 P at 1.41 Å
H ×1; neighbours 1 P at 1.41 Å
H ×1; neighbours 1 P at 1.41 Å
H ×1; neighbours 1 I at 1.62 Å
H ×1; neighbours 1 I at 1.64 Å
H ×1; neighbours 1 P at 1.41 Å
H ×1; neighbours 1 P at 1.41 Å
H ×1
H ×1
H ×1; neighbours 1 P at 1.42 Å
H ×1; neighbours 1 P at 1.41 Å
H ×1; neighbours 1 P at 1.42 Å
H ×1; neighbours 1 I at 1.62 Å
H ×1; neighbours 1 I at 1.63 Å
I ×1; neighbours 1 P at 2.46 Å
I ×1; neighbours 1 H at 1.64 Å
I ×1; neighbours 1 P at 2.47 Å
I ×1; neighbours 1 H at 1.62 Å
I ×1; neighbours 1 H at 1.62 Å
I ×1; neighbours 1 H at 1.62 Å
I ×1; neighbours 1 H at 1.63 Å
I ×1; neighbours 1 P at 2.47 Å
Volume 166.4 Å³ per formula unit, formation energy -5 kJ/mol


## Crystal structures (±0.03 eV per atom)

### K2SmAuCl6
Space group Fm-3m (No. 225), 40 atoms in the conventional cell
Cell: a = 10.649 Å
K ×8 at 0.2500 0.2500 0.7500
Sm ×4 at 0.0000 0.0000 0.0000
Au ×4 at 0.0000 0.0000 0.5000
Cl ×24 at 0.2488 0.0000 0.0000
Volume 301.9 Å³ per formula unit, formation energy -18.51 eV per formula unit
Same arrangement of atoms: Rb2LiTlF6, Rb2NaSbBr6, K2InGaI6, Na2BiWO6

### K2TbAuCl6
Space group Fm-3m (No. 225), 40 atoms in the conventional cell
Cell: a = 10.572 Å
K ×8 at 0.2500 0.2500 0.2500
Tb ×4 at 0.5000 0.5000 0.5000
Au ×4 at 0.0000 0.5000 0.5000
Cl ×24 at 0.7471 0.5000 0.5000
Volume 295.4 Å³ per formula unit, formation energy -18.65 eV per formula unit
Same arrangement of atoms: Cs2NaPrF6, K2LiCeF6, K2HgAsCl6, K2NaGdCl6

### K2TmAuCl6
Space group Fm-3m (No. 225), 40 atoms in the conventional cell
Cell: a = 10.489 Å
K ×8 at 0.2500 0.7500 0.7500
Tm ×4 at 0.0000 0.0000 0.5000
Au ×4 at 0.0000 0.5000 0.5000
Cl ×24 at 0.7451 0.5000 0.5000
Volume 288.5 Å³ per formula unit, formation energy -18.81 eV per formula unit
Same arrangement of atoms: Ba2MnSnO6, Sr2ZrWO6, K2NaTaI6, Sr2HfTiO6

### K2YAuCl6
Space group Fm-3m (No. 225), 40 atoms in the conventional cell
Cell: a = 10.535 Å
K ×8 at 0.2500 0.2500 0.2500
Y ×4 at 0.5000 0.5000 0.5000
Au ×4 at 0.5000 0.0000 0.5000
Cl ×24 at 0.2462 0.0000 0.5000
Volume 292.3 Å³ per formula unit, formation energy -18.88 eV per formula unit
Same arrangement of atoms: Eu2DyWO6, Cs2TlYI6, Sr2CrOsO6, K2NaGdCl6

### Rb2LaAuCl6
Space group Fm-3m (No. 225), 40 atoms in the conventional cell
Cell: a = 10.854 Å
Rb ×8 at 0.7500 0.7500 0.2500
La ×4 at 0.0000 0.5000 0.0000
Au ×4 at 0.5000 0.5000 0.0000
Cl ×24 at 0.7523 0.0000 0.0000
Volume 319.7 Å³ per formula unit, formation energy -19.04 eV per formula unit
Same arrangement of atoms: Cs2LiEuCl6, Ba2EuBiO6, Cs2NaGdCl6, K2LiYBr6

### LiAu4Se4Cl4O12
Space group P1 (No. 1), 25 atoms in the conventional cell
Cell: a = 4.402 Å, b = 9.787 Å, c = 10.362 Å, α = 97.73 °, β = 93.12 °, γ = 92.76 °
Li ×1 at 0.5160 0.4955 0.9726
Au ×1 at 0.0027 0.4044 0.1757
Au ×1 at 0.0205 0.9946 0.0026
Au ×1 at 0.0163 0.5990 0.8135
Au ×1 at 0.9790 0.0093 0.5003
Se ×1 at 0.3263 0.1339 0.2699
Se ×1 at 0.8816 0.2697 0.8773
Se ×1 at 0.1761 0.7210 0.1225
Se ×1 at 0.6915 0.8709 0.7327
Cl ×1 at 0.6001 0.5156 0.6732
Cl ×1 at 0.3451 0.4904 0.3385
Cl ×1 at 0.7272 0.8011 0.4332
Cl ×1 at 0.2301 0.2172 0.5651
O ×1 at 0.3925 0.0415 0.1238
O ×1 at 0.3335 0.6683 0.9805
O ×1 at 0.0059 0.2169 0.2268
O ×1 at 0.9011 0.8236 0.0748
O ×1 at 0.9023 0.5857 0.1238
O ×1 at 0.1433 0.1650 0.9322
O ×1 at 0.7108 0.3302 0.0215
O ×1 at 0.0283 0.8011 0.7582
O ×1 at 0.1305 0.9995 0.3233
O ×1 at 0.1401 0.4012 0.8731
O ×1 at 0.6440 0.9558 0.8863
O ×1 at 0.8219 0.0199 0.6750
Volume 441.0 Å³ per formula unit, formation energy -15.49 eV per formula unit

### LiAu4Se4Cl4O12
Space group P1 (No. 1), 25 atoms in the conventional cell
Cell: a = 4.127 Å, b = 9.993 Å, c = 10.732 Å, α = 94.98 °, β = 90.49 °, γ = 91.48 °
Li ×1 at 0.8752 0.6186 0.3383
Au ×1 at 0.0348 0.4124 0.1715
Au ×1 at 0.9763 0.0076 0.9914
Au ×1 at 0.9754 0.5916 0.8205
Au ×1 at 0.9913 0.9946 0.4925
Se ×1 at 0.2974 0.1211 0.2520
Se ×1 at 0.7592 0.2930 0.8980
Se ×1 at 0.2028 0.7326 0.0940
Se ×1 at 0.6742 0.8751 0.7363
Cl ×1 at 0.6341 0.5244 0.6610
Cl ×1 at 0.3718 0.4880 0.3504
Cl ×1 at 0.6617 0.8074 0.4474
Cl ×1 at 0.3010 0.1824 0.5396
O ×1 at 0.3551 0.0394 0.1069
O ×1 at 0.3052 0.6500 0.9551
O ×1 at 0.9781 0.2143 0.2239
O ×1 at 0.8884 0.8298 0.0525
O ×1 at 0.9455 0.6234 0.1594
O ×1 at 0.0654 0.1852 0.9291
O ×1 at 0.6561 0.3576 0.0413
O ×1 at 0.9947 0.7808 0.7751
O ×1 at 0.0834 0.9884 0.3117
O ×1 at 0.0577 0.4064 0.8586
O ×1 at 0.6021 0.9658 0.8743
O ×1 at 0.9103 0.9973 0.6751
Volume 440.7 Å³ per formula unit, formation energy -15.56 eV per formula unit

### LiAu4Se4Cl4O12
Space group P1 (No. 1), 25 atoms in the conventional cell
Cell: a = 4.381 Å, b = 9.731 Å, c = 10.578 Å, α = 77.85 °, β = 87.69 °, γ = 85.14 °
Li ×1 at 0.4026 0.2360 0.9342
Au ×1 at 0.0336 0.5818 0.1786
Au ×1 at 0.0095 0.0065 0.9950
Au ×1 at 0.9759 0.4320 0.8017
Au ×1 at 0.9970 0.9923 0.4931
Se ×1 at 0.7195 0.8627 0.2666
Se ×1 at 0.1984 0.7238 0.8902
Se ×1 at 0.8424 0.2872 0.1167
Se ×1 at 0.2382 0.1427 0.7060
Cl ×1 at 0.3800 0.4941 0.6552
Cl ×1 at 0.6878 0.4974 0.3337
Cl ×1 at 0.2660 0.1841 0.4124
Cl ×1 at 0.7271 0.8014 0.5673
O ×1 at 0.6519 0.9595 0.1143
O ×1 at 0.6817 0.3487 0.9716
O ×1 at 0.0430 0.7605 0.2391
O ×1 at 0.1214 0.1677 0.0711
O ×1 at 0.1125 0.4028 0.1180
O ×1 at 0.9099 0.8468 0.9243
O ×1 at 0.3412 0.6585 0.0417
O ×1 at 0.9181 0.2382 0.7382
O ×1 at 0.9179 0.9884 0.3118
O ×1 at 0.9297 0.6157 0.8768
O ×1 at 0.3453 0.0661 0.8653
O ×1 at 0.0770 0.9989 0.6748
Volume 439.2 Å³ per formula unit, formation energy -15.25 eV per formula unit